# Crystal structures (calculated, ±0.05 eV per atom)

### SmNi2Si2
Space group I4/mmm (No. 139), 10 atoms in the conventional cell
Cell: a = 3.985 Å, c = 9.585 Å
Sm ×2 at 0.0000 0.0000 0.0000
Si ×4 at 0.0000 0.0000 0.6278
Ni ×4 at 0.0000 0.5000 0.7500
Volume 76.1 Å³ per formula unit, formation energy -4.20 eV per formula unit

### Sm3NiSi3
Space group Imm2 (No. 44), 14 atoms in the conventional cell
Cell: a = 3.978 Å, b = 4.201 Å, c = 17.632 Å
Sm ×2 at 0.5000 0.5000 0.1852
Sm ×2 at 0.0000 0.0000 0.3182
Sm ×2 at 0.5000 0.0000 0.4990
Si ×2 at 0.5000 0.5000 0.3638
Si ×2 at 0.0000 0.0000 0.1415
Si ×2 at 0.5000 0.0000 0.0595
Ni ×2 at 0.0000 0.5000 0.4326
Volume 147.3 Å³ per formula unit, formation energy -5.66 eV per formula unit

### SmNiSi3
Space group Cmmm (No. 65), 20 atoms in the conventional cell
Cell: a = 3.945 Å, b = 21.039 Å, c = 3.991 Å
Sm ×4 at 0.5000 0.3321 0.5000
Si ×4 at 0.5000 0.4444 0.0000
Si ×4 at 0.5000 0.2177 0.0000
Si ×4 at 0.0000 0.4444 0.5000
Ni ×4 at 0.5000 0.1091 0.0000
Volume 82.8 Å³ per formula unit, formation energy -3.46 eV per formula unit

### SrNiSi3
Space group I4mm (No. 107), 10 atoms in the conventional cell
Cell: a = 4.163 Å, c = 9.784 Å
Sr ×2 at 0.5000 0.5000 0.0989
Si ×2 at 0.0000 0.0000 0.0030
Si ×4 at 0.5000 0.0000 0.3500
Ni ×2 at 0.0000 0.0000 0.2438
Volume 84.8 Å³ per formula unit, formation energy -2.19 eV per formula unit

### SrNiSi
Space group P-6m2 (No. 187), 3 atoms in the conventional cell
Cell: a = 3.996 Å, c = 4.673 Å
Sr ×1 at 0.3333 0.6667 0.0000
Si ×1 at 0.6667 0.3333 0.5000
Ni ×1 at 0.0000 0.0000 0.5000
Volume 64.6 Å³ per formula unit, formation energy -1.17 eV per formula unit

### TaNiSi
Space group Pnma (No. 62), 12 atoms in the conventional cell
Cell: a = 6.173 Å, b = 3.667 Å, c = 7.037 Å
Ta ×4 at 0.5184 0.2500 0.8241
Si ×4 at 0.7798 0.2500 0.1172
Ni ×4 at 0.6537 0.2500 0.4317
Volume 39.8 Å³ per formula unit, formation energy -2.16 eV per formula unit

### Ta3Ni8Si
Space group P3m1 (No. 156), 12 atoms in the conventional cell
Cell: a = 4.734 Å, c = 7.671 Å
Ta ×1 at 0.6667 0.3333 0.4499
Ta ×1 at 0.6667 0.3333 0.0682
Ta ×1 at 0.0000 0.0000 0.9162
Si ×1 at 0.0000 0.0000 0.5373
Ni ×1 at 0.3333 0.6667 0.5033
Ni ×1 at 0.3333 0.6667 0.0059
Ni ×3 at 0.5023 0.0046 0.7541
Ni ×3 at 0.1635 0.3271 0.2523
Volume 148.9 Å³ per formula unit, formation energy -2.61 eV per formula unit

### TbNi10Si2
Space group P4/nmm (No. 129), 26 atoms in the conventional cell, origin choice 2
Cell: a = 8.147 Å, c = 4.646 Å
Tb ×2 at 0.7500 0.7500 0.7798
Si ×4 at 0.0000 0.5000 0.5000
Ni ×4 at 0.5000 0.0000 0.0000
Ni ×8 at 0.7500 0.9740 0.2717
Ni ×8 at 0.6040 0.2500 0.2373
Volume 154.2 Å³ per formula unit, formation energy -5.53 eV per formula unit